## Crystal structures (computed, machine-learned potential, ±0.07 eV per atom)

### K2Mg4U3H52O48
Space group P1 (No. 1), 109 atoms in the conventional cell
Cell: a = 6.574 Å, b = 8.247 Å, c = 17.946 Å, α = 94.86 °, β = 93.63 °, γ = 94.61 °
K: neighbours 11 O at 2.68–3.52 Å
Mg: neighbours 6 O at 2.03–2.11 Å
U: neighbours 8 O at 1.84–2.45 Å
H: neighbours 1 O at 0.96–1.00 Å
O: neighbours 0 to 1 O at 1.47–1.48 Å, 0 to 2 U at 1.84–2.45 Å, 0 to 2 K at 2.68–3.52 Å, 0 to 2 H at 0.96–1.00 Å, 0 to 1 Mg at 2.03–2.11 Å
Volume 963.9 Å³ per formula unit, formation energy -156.13 eV per formula unit

---

### PuI4O12
Space group P4_2/n (No. 86), 34 atoms in the conventional cell, origin choice 2
Cell: a = 9.859 Å, c = 5.285 Å
Pu ×2 at 0.7500 0.7500 0.7500; neighbours 8 O at 2.32 Å
I ×8 at 0.2514 0.5262 0.7184; neighbours 3 O at 1.79–1.83 Å
O ×8 at 0.8311 0.9438 0.5502; neighbours 1 I at 1.81 Å, 1 Pu at 2.32 Å
O ×8 at 0.1600 0.6281 0.2559; neighbours 1 I at 1.79 Å
O ×8 at 0.8226 0.9047 0.0558; neighbours 1 I at 1.83 Å, 1 Pu at 2.33 Å
Volume 256.8 Å³ per formula unit, formation energy -15.08 eV per formula unit

---

### AuCl2
Space group P-1 (No. 2), 12 atoms in the conventional cell
Cell: a = 6.643 Å, b = 6.735 Å, c = 7.021 Å, α = 89.01 °, β = 72.33 °, γ = 85.54 °
Au ×2 at 0.7394 0.5086 0.4708; neighbours 2 Cl at 2.29 Å
Au ×2 at 0.6200 0.2336 0.0961; neighbours 4 Cl at 2.26–2.33 Å
Cl ×2 at 0.8421 0.2139 0.2963; neighbours 2 Au at 2.30–2.32 Å
Cl ×2 at 0.3314 0.1854 0.3761; neighbours 2 Au at 2.29–2.33 Å
Cl ×2 at 0.4031 0.2559 0.9007; neighbours 1 Au at 2.27 Å
Cl ×2 at 0.9012 0.2740 0.8237; neighbours 1 Au at 2.26 Å
Volume 74.6 Å³ per formula unit, formation energy -0.80 eV per formula unit

---

### MgTiNbS4
Space group Cm (No. 8), 14 atoms in the conventional cell
Cell: a = 12.855 Å, b = 3.413 Å, c = 5.954 Å, β = 103.93 °
Mg ×2 at 0.7556 0.5000 0.7372; neighbours 6 S at 2.47–2.59 Å
Ti ×2 at 0.5109 0.5000 0.9485; neighbours 6 S at 2.46–2.55 Å
Nb ×2 at 0.5026 0.0000 0.5150; neighbours 6 S at 2.49–2.55 Å
S ×2 at 0.8719 0.0000 0.5808; neighbours 1 Ti at 2.47 Å, 2 Nb at 2.49 Å, 2 Mg at 2.59 Å
S ×2 at 0.6400 0.0000 0.8902; neighbours 2 Ti at 2.46 Å, 1 Nb at 2.49 Å, 2 Mg at 2.57 Å
S ×2 at 0.9037 0.5000 0.0890; neighbours 2 Ti at 2.46 Å, 1 Mg at 2.47 Å, 1 Nb at 2.55 Å
S ×2 at 0.6144 0.5000 0.3719; neighbours 1 Mg at 2.47 Å, 2 Nb at 2.51 Å, 1 Ti at 2.55 Å
Volume 126.8 Å³ per formula unit, formation energy -9.80 eV per formula unit